Crystal structures (calculated, from a machine-learned potential, ±5 kJ/mol per atom)

### BaSrFe4O8
Space group P-31m (No. 162), 14 atoms in the conventional cell
Cell: a = 5.440 Å, c = 8.026 Å
Ba ×1 at 0.0000 0.0000 0.0000; neighbours 12 O at 2.97–3.14 Å
Sr ×1 at 0.0000 0.0000 0.5000; neighbours 6 O at 2.49 Å
Fe ×4 at 0.6667 0.3333 0.2290; neighbours 4 O at 1.84–1.87 Å
O ×6 at 0.3380 0.3380 0.7093; neighbours 2 Fe at 1.87 Å, 1 Sr at 2.49 Å, 1 Ba at 2.97 Å
O ×2 at 0.3333 0.6667 0.0000; neighbours 2 Fe at 1.84 Å, 3 Ba at 3.14 Å
Volume 205.7 Å³ per formula unit, formation energy -2934 kJ/mol
Same arrangement of atoms: BaCaFe4O8, BaCaNi4O8, BaCaCo4O8, BaCaCr4O8

---

### CaAlH5
Space group P2_12_12_1 (No. 19), 28 atoms in the conventional cell
Cell: a = 4.356 Å, b = 4.914 Å, c = 12.084 Å
Ca ×4 at 0.7212 0.6410 0.8403; neighbours 12 H at 2.25–2.86 Å
Al ×4 at 0.3100 0.1273 0.9131; neighbours 6 H at 1.67–1.77 Å
H ×4 at 0.4731 0.8749 0.9851; neighbours 1 Al at 1.67 Å, 2 Ca at 2.36–2.38 Å
H ×4 at 0.1384 0.9084 0.8250; neighbours 1 Al at 1.69 Å, 3 Ca at 2.25–2.86 Å
H ×4 at 0.6767 0.1034 0.1591; neighbours 1 Al at 1.69 Å, 3 Ca at 2.32–2.66 Å
H ×4 at 0.6096 0.1289 0.8194; neighbours 1 Al at 1.73 Å, 3 Ca at 2.41–2.58 Å
H ×4 at 0.0191 0.1279 0.0104; neighbours 2 Al at 1.73–1.77 Å, 1 Ca at 2.40 Å
Volume 64.7 Å³ per formula unit, formation energy -233 kJ/mol

---

### RbInI3
Space group Fm-3m (No. 225), 40 atoms in the conventional cell
Cell: a = 12.059 Å
Rb ×8 at 0.2500 0.7500 0.7500; neighbours 12 I at 4.27 Å
In ×4 at 0.0000 0.5000 0.5000; neighbours 6 I at 3.13 Å
In ×4 at 0.5000 0.0000 0.0000; neighbours 6 I at 2.90 Å
I ×24 at 0.7402 0.0000 0.0000; neighbours 2 In at 2.90–3.13 Å, 4 Rb at 4.27 Å
Volume 219.2 Å³ per formula unit, formation energy -473 kJ/mol
Same arrangement of atoms: CsTlCl3, KTlI3, CsTlI3, RbInH3

---

### NaTi2O4
Space group Fd-3m (No. 227), 56 atoms in the conventional cell, origin choice 2
Cell: a = 8.614 Å
Na ×8 at 0.6250 0.1250 0.1250; neighbours 4 O at 2.14 Å
Ti ×16 at 0.2500 0.7500 0.5000; neighbours 6 O at 2.01 Å
O ×32 at 0.7683 0.9817 0.9817; neighbours 3 Ti at 2.01 Å, 1 Na at 2.14 Å
Volume 79.9 Å³ per formula unit, formation energy -2003 kJ/mol
Same arrangement of atoms: MgCu2O4, ZnGa2S4, CaCr2O4, HgAl2Se4

---

### CeZnTl
Space group P6_3mc (No. 186), 6 atoms in the conventional cell
Cell: a = 4.731 Å, c = 7.630 Å
Ce ×2 at 0.0000 0.0000 0.9949; neighbours 6 Zn at 3.16–3.53 Å, 6 Tl at 3.22–3.45 Å, 8 Ce at 3.81–4.73 Å
Tl ×2 at 0.6667 0.3333 0.7177; neighbours 4 Zn at 2.78–3.28 Å, 6 Ce at 3.22–3.45 Å
Zn ×2 at 0.6667 0.3333 0.2874; neighbours 4 Tl at 2.78–3.28 Å, 6 Ce at 3.16–3.53 Å
Volume 73.9 Å³ per formula unit, formation energy -152 kJ/mol
Same arrangement of atoms: TbAuGe, PrAuSn, DyPdSb, NdCdTl

---

### RbK2CeBr6
Space group Fm-3m (No. 225), 40 atoms in the conventional cell
Cell: a = 12.046 Å
K ×8 at 0.2500 0.2500 0.2500
Rb ×4 at 0.0000 0.5000 0.5000; neighbours 6 Br at 3.16 Å
Ce ×4 at 0.0000 0.5000 0.0000; neighbours 6 Br at 2.86 Å
Br ×24 at 0.7377 0.0000 0.0000; neighbours 1 Ce at 2.86 Å, 1 Rb at 3.16 Å
Volume 437.0 Å³ per formula unit, formation energy -1883 kJ/mol
Same arrangement of atoms: Na2LiTlBr6

---

### CuTaO3
Space group C2/m (No. 12), 40 atoms in the conventional cell
Cell: a = 9.470 Å, b = 8.466 Å, c = 6.797 Å, β = 90.20 °
Ta ×4 at 0.7499 0.0000 0.2686; neighbours 6 O at 1.80–2.24 Å
Ta ×4 at 0.5000 0.2994 0.5000; neighbours 6 O at 1.86–2.13 Å
Cu ×4 at 0.7702 0.0000 0.7867; neighbours 2 O at 1.81–1.85 Å
Cu ×4 at 0.5000 0.3291 0.0000; neighbours 2 O at 1.88 Å
O ×4 at 0.8702 0.0000 0.5532; neighbours 1 Cu at 1.85 Å, 3 Ta at 2.13–2.24 Å
O ×4 at 0.6810 0.0000 0.0222; neighbours 1 Ta at 1.80 Å, 1 Cu at 1.81 Å
O ×8 at 0.6314 0.1615 0.3913; neighbours 2 Ta at 1.86–1.96 Å
O ×8 at 0.5956 0.3352 0.7585; neighbours 1 Cu at 1.88 Å, 2 Ta at 2.00–2.03 Å
Volume 68.1 Å³ per formula unit, formation energy -1113 kJ/mol

---

### YB12
Space group Fm-3m (No. 225), 52 atoms in the conventional cell
Cell: a = 7.467 Å
Y ×4 at 0.5000 0.0000 0.0000; neighbours 24 B at 2.78 Å
B ×48 at 0.8310 0.0000 0.8310; neighbours 5 B at 1.71–1.78 Å, 2 Y at 2.78 Å
Volume 104.1 Å³ per formula unit, formation energy -322 kJ/mol
Same arrangement of atoms: NdB12, PrB12, GdB12, UB12